Crystal structures (computed, ±0.05 eV per atom)

Ba9Nb2N12
Space group P-1 (No. 2), 46 atoms in the conventional cell
Cell: a = 8.011 Å, b = 9.631 Å, c = 12.671 Å, α = 76.65 °, β = 85.58 °, γ = 88.35 °
Ba ×2 at 0.4886 0.3332 0.4158
Ba ×2 at 0.4687 0.6223 0.1265
Ba ×2 at 0.0243 0.2498 0.3742
Ba ×2 at 0.2535 0.0143 0.0005
Ba ×2 at 0.1680 0.5858 0.3792
Ba ×2 at 0.4532 0.9230 0.2637
Ba ×2 at 0.0172 0.0657 0.7315
Ba ×2 at 0.0082 0.3805 0.8917
Ba ×2 at 0.2722 0.7015 0.8475
Nb ×2 at 0.2636 0.3001 0.1210
Nb ×2 at 0.2732 0.3616 0.6606
N ×2 at 0.2053 0.5480 0.6934
N ×2 at 0.2777 0.3736 0.2533
N ×2 at 0.0512 0.1994 0.1236
N ×2 at 0.2097 0.8047 0.1783
N ×2 at 0.1455 0.3162 0.5461
N ×2 at 0.2514 0.2062 0.7916
N ×2 at 0.4907 0.6355 0.3834
N ×2 at 0.2643 0.4692 0.0025
N ×2 at 0.4546 0.1734 0.0885
N ×2 at 0.2091 0.9644 0.4433
N ×2 at 0.3262 0.9287 0.6129
N ×2 at 0.2702 0.9489 0.5272
Volume 474.2 Å³ per formula unit, formation energy -18.42 eV per formula unit

---

Ba3Nb2N4
Space group Pnna (No. 52), 36 atoms in the conventional cell
Cell: a = 6.291 Å, b = 10.926 Å, c = 10.341 Å
Ba ×8 at 0.6181 0.1599 0.4205
Ba ×4 at 0.7500 0.5000 0.4005
Nb ×4 at 0.7500 0.5000 0.7374
Nb ×4 at 0.6292 0.2500 0.7500
N ×8 at 0.8286 0.3510 0.6334
N ×8 at 0.5123 0.4177 0.8313
Volume 177.7 Å³ per formula unit, formation energy -7.34 eV per formula unit

---

Ba3NbN3
Space group P6_3/m (No. 176), 14 atoms in the conventional cell
Cell: a = 8.231 Å, c = 5.762 Å
Ba ×6 at 0.8955 0.6366 0.2500
Nb ×2 at 0.6667 0.3333 0.7500
N ×6 at 0.8713 0.5914 0.7500
Volume 169.0 Å³ per formula unit, formation energy -5.79 eV per formula unit